# Polymorphs of Li4Ni3SbO8 (computed, machine-learned potential, ±2 kcal/mol)

A) C2/c, 144.4 Å³ per formula unit, energy above the lowest 0.4 kcal/mol
   Li: 6 O at 2.02–2.45 Å
   Ni: 6 O at 1.87–2.11 Å
   Sb: 6 O at 1.97–1.99 Å
   O: 2 to 3 Ni at 1.87–2.11 Å, 3 Li at 2.02–2.45 Å, 0 to 1 Sb at 1.97–1.99 Å
B) C2/m, 143.9 Å³ per formula unit, energy above the lowest 1.9 kcal/mol
   Li: 6 O at 2.08–2.28 Å
   Ni: 6 O at 1.88–2.08 Å
   Sb: 6 O at 1.97–1.99 Å
   O: 2 to 3 Ni at 1.88–2.08 Å, 3 Li at 2.08–2.28 Å, 0 to 1 Sb at 1.97–1.99 Å
C) C2/c, 144.4 Å³ per formula unit, energy above the lowest 0.0 kcal/mol
   Li: 6 O at 2.02–2.45 Å
   Ni: 6 O at 1.87–2.10 Å
   Sb: 6 O at 1.97–1.99 Å
   O: 2 to 3 Ni at 1.87–2.10 Å, 3 Li at 2.02–2.45 Å, 0 to 1 Sb at 1.97–1.99 Å
D) P2/c, 144.0 Å³ per formula unit, energy above the lowest 0.2 kcal/mol
   Li: 6 O at 2.06–2.29 Å
   Ni: 6 O at 1.88–2.09 Å
   Sb: 6 O at 1.97–1.99 Å
   O: 2 to 3 Ni at 1.88–2.09 Å, 3 Li at 2.06–2.29 Å, 0 to 1 Sb at 1.97–1.99 Å

---

# Lowest-energy products of mixtures of solids, 0 K

Sb2O3 + PtO2 = Pt + Sb2O5   -1.43 ± 0.16 eV
3 BeBr2 + 2 Ce = 3 Be + 2 CeBr3   -6.92 ± 0.2 eV
CeTe2 + Tm = CeTe + TmTe   -1.95 ± 0.15 eV
Na2Te + Zn: no products of lower energy found
Cs2O + Co: no products of lower energy found
3 EuF3 + La = 3 EuF2 + LaF3   -5.33 ± 0.3 eV
Tm2Te3 + ZnTe: no products of lower energy found
LaCl3 + CoCl2: no products of lower energy found
MgBr2 + PBr5: no products of lower energy found
FeF3 + La = Fe + LaF3   -7.55 ± 0.1 eV

---

2 Sb2O3 + 3 Ce -> 4 Sb + 3 CeO2
Formation energies (kcal/mol): Sb2O3 -170.8348; Ce 0.0000; Sb 0.0000; CeO2 -263.7218.
ΔE = 4×(0.0000) + 3×(-263.7218) − 2×(-170.8348) − 3×(0.0000) ≈ -449 ± 6 kcal/mol

LuI3 + Mn: no products of lower energy found

---

Sb2O3 + ReO2: no products of lower energy found
2 TlF3 + 3 Cd ⟶ 2 Tl + 3 CdF2   -155 ± 5 kcal/mol